# RbSrMg14 polymorphs (calculated, ±2 kcal/mol)

A) Amm2, 422.0 Å³ per formula unit, relative energy 0.0 kcal/mol; a = 10.857 Å, b = 6.784 Å, c = 11.458 Å
   Rb: 12 Mg at 3.32–4.31 Å, 2 Sr at 3.39 Å
   Sr: 12 Mg at 3.30–4.20 Å, 2 Rb at 3.39 Å
   Mg: 6 to 12 Mg at 3.07–3.46 Å, 0 to 2 Sr at 3.30–4.20 Å, 0 to 2 Rb at 3.32–4.31 Å

B) P-6m2, 429.6 Å³ per formula unit, relative energy 0.5 kcal/mol; a = 6.838 Å, c = 10.607 Å
   Rb: 12 Mg at 3.42 Å
   Sr: 12 Mg at 3.37–3.42 Å
   Mg: 8 to 12 Mg at 3.16–3.52 Å, 0 to 2 Rb at 3.42 Å, 0 to 2 Sr at 3.37–3.42 Å